Crystal structure (calculated, ±0.03 eV per atom)

LiBa6IrNb2Cl2O12
Space group P3m1 (No. 156), 24 atoms in the conventional cell
Cell: a = 5.829 Å, c = 15.313 Å
Ba ×1; neighbours 3 O at 2.67 Å, 4 Cl at 3.08–3.43 Å
Ba ×1; neighbours 9 O at 2.63–2.94 Å, 1 Cl at 3.13 Å
Ba ×1; neighbours 3 O at 2.51 Å, 4 Cl at 3.29–3.48 Å
Ba ×1; neighbours 12 O at 2.92–3.16 Å
Ba ×1; neighbours 12 O at 2.62–3.64 Å
Ba ×1; neighbours 9 O at 2.59–2.97 Å, 1 Cl at 3.29 Å
Li ×1; neighbours 3 O at 1.80 Å
Nb ×1; neighbours 6 O at 1.88–2.15 Å, 1 Ir at 2.82 Å
Nb ×1; neighbours 6 O at 1.93–2.10 Å, 1 Ir at 2.77 Å
Ir ×1; neighbours 6 O at 2.05–2.08 Å, 2 Nb at 2.77–2.82 Å
Cl ×1; neighbours 5 Ba at 3.29–3.43 Å
Cl ×1; neighbours 5 Ba at 3.08–3.48 Å
O ×3; neighbours 1 Ir at 2.08 Å, 1 Nb at 2.15 Å, 4 Ba at 2.62–2.92 Å
O ×3; neighbours 1 Nb at 1.88 Å, 4 Ba at 2.51–3.00 Å
O ×3; neighbours 1 Li at 1.80 Å, 1 Nb at 1.93 Å, 4 Ba at 2.67–3.64 Å
O ×3; neighbours 1 Ir at 2.05 Å, 1 Nb at 2.10 Å, 4 Ba at 2.59–3.16 Å
Volume 450.6 Å³ per formula unit, formation energy -66.91 eV per formula unit